Relaxed crystal structures (calculated, ±3 kJ/mol per atom)

### YTa3Si3S3O24
Space group P1 (No. 1), 102 atoms in the conventional cell
Cell: a = 8.820 Å, b = 8.835 Å, c = 22.048 Å, α = 88.67 °, β = 89.00 °, γ = 60.51 °
Y: neighbours 6 O at 2.07–2.45 Å
Ta: neighbours 6 O at 1.81–2.24 Å
Si: neighbours 4 O at 1.55–1.69 Å
S: neighbours 4 O at 1.43–1.53 Å
O: neighbours 0 to 1 S at 1.43–1.53 Å, 0 to 1 Y at 2.07–2.45 Å, 0 to 1 Si at 1.55–1.69 Å, 0 to 1 Ta at 1.81–2.24 Å
Volume 498.4 Å³ per formula unit, formation energy -8451 kJ/mol

---

### Zn2Ta4Si3S6O36
Space group Cc (No. 9), 204 atoms in the conventional cell
Cell: a = 14.860 Å, b = 8.610 Å, c = 22.148 Å, β = 90.25 °
Ta ×4 at 0.5018 0.4957 0.3568; neighbours 6 O at 1.83–2.12 Å
Ta ×4 at 0.6668 0.9952 0.0186; neighbours 6 O at 1.83–2.19 Å
Ta ×4 at 0.3322 0.9943 0.9817; neighbours 6 O at 1.82–2.16 Å
Ta ×4 at 0.3378 0.9924 0.6969; neighbours 6 O at 1.83–2.07 Å
Zn ×4 at 0.5053 0.4785 0.6368; neighbours 6 O at 1.87–2.20 Å
Zn ×4 at 0.6733 0.9999 0.3069; neighbours 6 O at 1.90–2.30 Å
Si ×4 at 0.6691 0.2751 0.4127; neighbours 4 O at 1.54–1.67 Å
Si ×4 at 0.7992 0.8535 0.4088; neighbours 4 O at 1.54–1.65 Å
Si ×4 at 0.4855 0.8739 0.0884; neighbours 4 O at 1.55–1.69 Å
S ×4 at 0.5026 0.7807 0.7430; neighbours 4 O at 1.42–1.53 Å
S ×4 at 0.3593 0.3504 0.7445; neighbours 4 O at 1.43–1.54 Å
S ×4 at 0.6411 0.3526 0.7502; neighbours 4 O at 1.43–1.51 Å
S ×4 at 0.5239 0.8538 0.4156; neighbours 4 O at 1.42–1.48 Å
S ×4 at 0.3298 0.2960 0.0885; neighbours 4 O at 1.42–1.50 Å
S ×4 at 0.1935 0.8547 0.0866; neighbours 4 O at 1.43–1.50 Å
O ×4 at 0.4913 0.6957 0.6882; neighbours 1 S at 1.43 Å, 1 Zn at 2.20 Å
O ×4 at 0.4070 0.3717 0.6892; neighbours 1 S at 1.43 Å, 1 Zn at 2.08 Å
O ×4 at 0.0952 0.9402 0.7043; neighbours 1 S at 1.44 Å, 1 Zn at 2.03 Å
O ×4 at 0.5011 0.3271 0.2961; neighbours 1 S at 1.50 Å, 1 Ta at 1.98 Å
O ×4 at 0.1064 0.0976 0.3105; neighbours 1 S at 1.49 Å, 1 Ta at 2.06 Å
O ×4 at 0.4180 0.6240 0.2976; neighbours 1 S at 1.48 Å, 1 Ta at 2.12 Å
O ×4 at 0.6861 0.1856 0.3536; neighbours 1 Si at 1.54 Å, 1 Zn at 1.91 Å
O ×4 at 0.5482 0.9276 0.3607; neighbours 1 S at 1.42 Å, 1 Zn at 2.30 Å
O ×4 at 0.7376 0.8482 0.3525; neighbours 1 Si at 1.54 Å, 1 Zn at 1.90 Å
O ×4 at 0.6329 0.8317 0.9706; neighbours 1 Si at 1.67 Å, 1 Ta at 1.83 Å
O ×4 at 0.7650 0.0510 0.9682; neighbours 1 Si at 1.64 Å, 1 Ta at 1.90 Å
O ×4 at 0.5943 0.1493 0.9627; neighbours 1 S at 1.47 Å, 1 Ta at 2.11 Å
O ×4 at 0.3558 0.1926 0.0397; neighbours 1 S at 1.45 Å, 1 Ta at 2.16 Å
O ×4 at 0.2243 0.9573 0.0367; neighbours 1 S at 1.49 Å, 1 Ta at 2.04 Å
O ×4 at 0.4048 0.8916 0.0390; neighbours 1 Si at 1.63 Å, 1 Ta at 1.88 Å
O ×4 at 0.3168 0.7966 0.6446; neighbours 1 S at 1.49 Å, 1 Ta at 2.07 Å
O ×4 at 0.4320 0.0531 0.6495; neighbours 1 Si at 1.69 Å, 1 Ta at 1.83 Å
O ×4 at 0.2464 0.1011 0.6416; neighbours 1 S at 1.50 Å, 1 Ta at 2.05 Å
O ×4 at 0.8925 0.0803 0.5955; neighbours 1 S at 1.42 Å, 1 Zn at 2.10 Å
O ×4 at 0.5240 0.2923 0.5947; neighbours 1 Si at 1.55 Å, 1 Zn at 1.87 Å
O ×4 at 0.5992 0.6231 0.5950; neighbours 1 S at 1.43 Å, 1 Zn at 2.09 Å
O ×4 at 0.5863 0.4023 0.4049; neighbours 1 Si at 1.66 Å, 1 Ta at 1.83 Å
O ×4 at 0.4978 0.6888 0.4073; neighbours 1 S at 1.48 Å, 1 Ta at 2.01 Å
O ×4 at 0.9013 0.9199 0.3947; neighbours 1 Si at 1.65 Å, 1 Ta at 1.84 Å
O ×4 at 0.5786 0.1188 0.2461; neighbours 1 S at 1.42 Å, 1 Zn at 2.20 Å
O ×4 at 0.6359 0.8129 0.2439; neighbours 1 S at 1.43 Å, 1 Zn at 2.20 Å
O ×4 at 0.7771 0.0637 0.2470; neighbours 1 S at 1.43 Å, 1 Zn at 2.11 Å
O ×4 at 0.7385 0.8616 0.0754; neighbours 1 S at 1.50 Å, 1 Ta at 2.01 Å
O ×4 at 0.7151 0.1935 0.0719; neighbours 1 S at 1.46 Å, 1 Ta at 2.19 Å
O ×4 at 0.5641 0.9979 0.0695; neighbours 1 Si at 1.64 Å, 1 Ta at 1.90 Å
O ×4 at 0.2553 0.1318 0.9393; neighbours 1 Si at 1.62 Å, 1 Ta at 1.89 Å
O ×4 at 0.3158 0.8245 0.9340; neighbours 1 Si at 1.65 Å, 1 Ta at 1.82 Å
O ×4 at 0.4434 0.0693 0.9407; neighbours 1 S at 1.48 Å, 1 Ta at 2.00 Å
O ×4 at 0.4164 0.8756 0.7521; neighbours 1 S at 1.53 Å, 1 Ta at 1.96 Å
O ×4 at 0.3367 0.1755 0.7482; neighbours 1 S at 1.54 Å, 1 Ta at 1.94 Å
O ×4 at 0.2378 0.9063 0.7486; neighbours 1 S at 1.51 Å, 1 Ta at 2.02 Å
Volume 708.5 Å³ per formula unit, formation energy -10783 kJ/mol

---

### Zn2Ta10Si9S9O72
Space group P1 (No. 1), 102 atoms in the conventional cell
Cell: a = 8.611 Å, b = 8.665 Å, c = 22.123 Å, α = 89.20 °, β = 89.60 °, γ = 60.44 °
Ta: neighbours 6 O at 1.80–2.22 Å
Zn: neighbours 4 to 6 O at 1.87–2.19 Å
Si: neighbours 4 O at 1.54–1.71 Å
S: neighbours 4 O at 1.42–1.54 Å
O: neighbours 0 to 1 S at 1.42–1.54 Å, 0 to 1 Ta at 1.80–2.22 Å, 0 to 1 Si at 1.54–1.71 Å, 0 to 1 Zn at 1.87–2.19 Å
Volume 1435.6 Å³ per formula unit, formation energy -24121 kJ/mol

---

### Zn2Ta2SiS5O24
Space group P1 (No. 1), 102 atoms in the conventional cell
Cell: a = 8.551 Å, b = 8.580 Å, c = 22.074 Å, α = 90.45 °, β = 90.01 °, γ = 119.88 °
Ta: neighbours 6 O at 1.79–2.14 Å
Zn: neighbours 6 O at 1.86–2.24 Å
Si: neighbours 4 O at 1.54–1.74 Å
S: neighbours 4 O at 1.42–1.58 Å
O: neighbours 0 to 1 S at 1.42–1.58 Å, 0 to 1 Zn at 1.86–2.24 Å, 0 to 1 Ta at 1.79–2.14 Å, 0 to 1 Si at 1.54–1.74 Å
Volume 468.0 Å³ per formula unit, formation energy -6439 kJ/mol

---

### Tb4Si2S3O7
Space group I4_1/amd (No. 141), 128 atoms in the conventional cell, origin choice 2
Cell: a = 11.654 Å, c = 13.664 Å
Tb ×16 at 0.6718 0.4218 0.6250; neighbours 6 O at 2.38–2.53 Å, 3 S at 2.83–2.86 Å
Tb ×16 at 0.7640 0.2500 0.4081; neighbours 4 O at 2.29–3.17 Å, 5 S at 2.77–3.34 Å
Si ×16 at 0.6249 0.7500 0.1532; neighbours 4 O at 1.62–1.64 Å
S ×4 at 0.5000 0.7500 0.3750; neighbours 4 Tb at 2.83 Å
S ×4 at 0.0000 0.7500 0.6250; neighbours 4 Tb at 2.79 Å
S ×16 at 0.3526 0.5000 0.0000; neighbours 6 Tb at 2.77–3.34 Å
O ×8 at 0.0000 0.2500 0.1489; neighbours 2 Si at 1.62 Å, 2 Tb at 3.17 Å
O ×16 at 0.7682 0.2500 0.5756; neighbours 1 Si at 1.64 Å, 3 Tb at 2.29–2.39 Å
O ×32 at 0.1410 0.6279 0.2919; neighbours 1 Si at 1.62 Å, 3 Tb at 2.38–2.53 Å
Volume 232.0 Å³ per formula unit, formation energy -5001 kJ/mol
Same arrangement of atoms: Nd4Si2S3O7, Sm4Si2Se3O7, Sm4Si2S3O7, Er4Si2S3O7

---

### Y2Ti2SiS5O24
Space group P1 (No. 1), 102 atoms in the conventional cell
Cell: a = 8.651 Å, b = 8.687 Å, c = 22.569 Å, α = 89.98 °, β = 89.80 °, γ = 60.31 °
Y: neighbours 6 O at 2.07–2.30 Å
Ti: neighbours 6 O at 1.72–2.19 Å
Si: neighbours 4 O at 1.56–1.68 Å
S: neighbours 4 O at 1.45–1.49 Å
O: neighbours 0 to 1 S at 1.45–1.49 Å, 0 to 1 Y at 2.07–2.30 Å, 0 to 1 Ti at 1.72–2.19 Å, 0 to 1 Si at 1.56–1.68 Å
Volume 491.1 Å³ per formula unit, formation energy -7813 kJ/mol